# Crystal structures of SrCa7Mn6Cr2O20 (computed, ±20 kJ/mol)

a) P1, 444.2 Å³ per formula unit, energy above the lowest 99.6 kJ/mol
   Sr: 9 O at 2.50–3.37 Å
   Ca: 7 to 9 O at 2.24–3.07 Å
   Mn: 5 to 6 O at 1.87–2.34 Å
   Cr: 3 to 5 O at 1.73–2.08 Å
   O: 0 to 2 Cr at 1.73–2.08 Å, 1 to 4 Ca at 2.24–3.07 Å, 0 to 2 Mn at 1.87–2.34 Å, 0 to 1 Sr at 2.50–3.37 Å

b) P1, 447.1 Å³ per formula unit, energy above the lowest 0.0 kJ/mol
   Sr: 7 to 11 O at 2.40–3.35 Å
   Ca: 7 to 10 O at 2.20–3.14 Å
   Mn: 3 to 6 O at 1.83–2.29 Å
   Cr: 4 to 6 O at 1.71–2.07 Å
   O: 0 to 2 Mn at 1.83–2.29 Å, 0 to 4 Ca at 2.20–3.14 Å, 0 to 3 Sr at 2.40–3.35 Å, 0 to 2 Cr at 1.71–2.07 Å